# Relaxed crystal structures (calculated, from a machine-learned potential, ±5 kJ/mol per atom)

HfPt2Al
Space group P6_3/mmc (No. 194), 8 atoms in the conventional cell
Cell: a = 4.234 Å, c = 8.574 Å
Hf ×2 at 0.6667 0.3333 0.7500; neighbours 8 Pt at 2.81–2.89 Å, 6 Al at 3.25 Å, 6 Hf at 4.23 Å
Al ×2 at 0.0000 0.0000 0.5000; neighbours 6 Pt at 2.56 Å, 6 Hf at 3.25 Å
Pt ×4 at 0.6667 0.3333 0.4124; neighbours 3 Al at 2.56 Å, 4 Pt at 2.78–2.87 Å, 4 Hf at 2.81–2.89 Å
Volume 66.6 Å³ per formula unit, formation energy -452 kJ/mol

Hf2ReAl
Space group Imm2 (No. 44), 8 atoms in the conventional cell
Cell: a = 3.335 Å, b = 4.608 Å, c = 9.434 Å
Hf ×2 at 0.0000 0.5000 0.4771; neighbours 4 Re at 2.74–3.43 Å, 4 Al at 2.88 Å, 6 Hf at 3.06–3.34 Å
Hf ×2 at 0.0000 0.0000 0.2490; neighbours 4 Re at 2.84 Å, 6 Hf at 3.06–3.34 Å, 4 Al at 3.11 Å
Al ×2 at 0.5000 0.0000 0.5272; neighbours 2 Re at 2.66 Å, 8 Hf at 2.88–3.11 Å
Re ×2 at 0.5000 0.5000 0.2467; neighbours 2 Al at 2.66 Å, 8 Hf at 2.74–3.43 Å, 2 Re at 3.34 Å
Volume 72.5 Å³ per formula unit, formation energy -101 kJ/mol

Hf2ReAl
Space group Fm-3m (No. 225), 16 atoms in the conventional cell
Cell: a = 6.591 Å
Hf ×8 at 0.2500 0.2500 0.2500; neighbours 4 Re at 2.85 Å, 4 Al at 2.85 Å, 6 Hf at 3.30 Å
Al ×4 at 0.5000 0.5000 0.0000; neighbours 8 Hf at 2.85 Å, 6 Re at 3.30 Å
Re ×4 at 0.5000 0.0000 0.0000; neighbours 8 Hf at 2.85 Å, 6 Al at 3.30 Å
Volume 71.6 Å³ per formula unit, formation energy -140 kJ/mol

HfRhAl
Space group Amm2 (No. 38), 24 atoms in the conventional cell
Cell: a = 8.157 Å, b = 5.289 Å, c = 9.053 Å
Hf ×4 at 0.7084 0.0000 0.3341; neighbours 5 Rh at 2.81–3.14 Å, 7 Al at 3.04–3.13 Å, 4 Hf at 3.17–3.40 Å
Hf ×4 at 0.8209 0.0000 0.6696; neighbours 4 Hf at 2.92–3.17 Å, 7 Rh at 2.98–3.03 Å, 5 Al at 2.99–3.13 Å
Al ×4 at 0.7564 0.0000 0.9949; neighbours 4 Rh at 2.50–2.56 Å, 2 Al at 2.63 Å, 6 Hf at 2.99–3.13 Å
Al ×4 at 0.5000 0.7577 0.5877; neighbours 2 Rh at 2.55–2.69 Å, 4 Al at 2.56–2.73 Å, 6 Hf at 3.01–3.13 Å
Rh ×2 at 0.5000 0.0000 0.8310; neighbours 6 Al at 2.55–2.69 Å, 6 Hf at 3.00–3.14 Å
Rh ×4 at 0.0000 0.2468 0.4148; neighbours 2 Al at 2.50 Å, 4 Rh at 2.60–2.68 Å, 6 Hf at 2.81–3.03 Å
Rh ×2 at 0.0000 0.0000 0.1667; neighbours 2 Al at 2.52 Å, 4 Rh at 2.60–2.64 Å, 6 Hf at 2.82–3.02 Å
Volume 48.8 Å³ per formula unit, formation energy -226 kJ/mol

Hf2AlSi
Space group Amm2 (No. 38), 8 atoms in the conventional cell
Cell: a = 3.801 Å, b = 3.736 Å, c = 10.050 Å
Hf ×2 at 0.5000 0.5000 0.6476; neighbours 4 Si at 2.75 Å, 3 Al at 2.76–2.93 Å, 10 Hf at 3.36–3.80 Å
Hf ×2 at 0.0000 0.0000 0.8519; neighbours 3 Si at 2.75–2.94 Å, 4 Al at 2.76 Å, 10 Hf at 3.36–3.80 Å
Al ×2 at 0.5000 0.5000 0.9223; neighbours 2 Si at 2.46 Å, 7 Hf at 2.76–2.93 Å
Si ×2 at 0.0000 0.0000 0.5783; neighbours 2 Al at 2.46 Å, 7 Hf at 2.75–2.94 Å
Volume 71.3 Å³ per formula unit, formation energy -265 kJ/mol

Hf4AlSi
Space group I422 (No. 97), 12 atoms in the conventional cell
Cell: a = 6.652 Å, c = 5.225 Å
Hf ×8 at 0.1546 0.6546 0.7500; neighbours 2 Si at 2.84 Å, 2 Al at 2.84 Å, 11 Hf at 2.91–3.56 Å
Al ×2 at 0.5000 0.5000 0.0000; neighbours 2 Si at 2.61 Å, 8 Hf at 2.84 Å
Si ×2 at 0.0000 0.0000 0.0000; neighbours 2 Al at 2.61 Å, 8 Hf at 2.84 Å
Volume 115.6 Å³ per formula unit, formation energy -329 kJ/mol

Tb2HfAl9
Space group P4/mmm (No. 123), 12 atoms in the conventional cell
Cell: a = 4.178 Å, c = 12.490 Å
Tb ×2 at 0.0000 0.0000 0.3288; neighbours 12 Al at 2.95–2.99 Å, 1 Hf at 4.11 Å, 5 Tb at 4.18–4.28 Å
Hf ×1 at 0.0000 0.0000 0.0000; neighbours 12 Al at 2.89–2.95 Å, 2 Tb at 4.11 Å, 4 Hf at 4.18 Å
Al ×1 at 0.5000 0.5000 0.0000; neighbours 8 Al at 2.89 Å, 4 Hf at 2.95 Å
Al ×2 at 0.5000 0.5000 0.3308; neighbours 4 Tb at 2.95 Å, 8 Al at 2.97 Å
Al ×4 at 0.5000 0.0000 0.1600; neighbours 8 Al at 2.89–2.99 Å, 2 Hf at 2.89 Å, 2 Tb at 2.97 Å
Al ×2 at 0.5000 0.0000 0.5000; neighbours 8 Al at 2.95–2.97 Å, 4 Tb at 2.99 Å
Volume 218.0 Å³ per formula unit, formation energy -533 kJ/mol

Tb4HfAl15
Space group R-3m (No. 166), 60 atoms in the conventional cell
Cell: a = 5.982 Å, c = 35.806 Å
Tb ×6 at 0.0000 0.0000 0.8685; neighbours 12 Al at 2.99–3.03 Å, 6 Tb at 4.17–4.27 Å
Tb ×6 at 0.6667 0.3333 0.9337; neighbours 12 Al at 2.93–2.99 Å, 3 Tb at 4.17 Å, 3 Hf at 4.19 Å
Hf ×3 at 0.0000 0.0000 0.0000; neighbours 12 Al at 2.97–2.99 Å, 6 Tb at 4.19 Å
Al ×9 at 0.3333 0.1667 0.6667; neighbours 8 Al at 2.85–2.99 Å, 2 Tb at 2.93 Å, 2 Hf at 2.99 Å
Al ×18 at 0.4983 0.9966 0.8667; neighbours 8 Al at 2.96–3.02 Å, 4 Tb at 2.97–2.99 Å
Al ×18 at 0.1792 0.3584 0.9353; neighbours 6 Al at 2.77–2.96 Å, 1 Hf at 2.97 Å, 3 Tb at 2.99–3.03 Å
Volume 369.9 Å³ per formula unit, formation energy -872 kJ/mol